# Crystal structures of PuOsB4 (calculated, ±0.9 kcal/mol)

1) Cmmm, 61.1 Å³ per formula unit, energy above the lowest 0.0 kcal/mol
   Pu: 14 B at 2.64–2.75 Å, 4 Os at 2.98–3.13 Å, 5 Pu at 3.54–3.79 Å
   B: 3 B at 1.74–1.88 Å, 2 Os at 2.33 Å, 4 Pu at 2.73 Å
   B: 3 B at 1.81–1.88 Å, 2 Os at 2.26 Å, 4 Pu at 2.73 Å
   B: 3 B at 1.73–1.74 Å, 4 Os at 2.39 Å, 2 Pu at 2.64 Å
   Os: 10 B at 2.26–2.39 Å, 3 Os at 2.73–3.54 Å, 4 Pu at 2.98–3.13 Å
2) Pbam, 61.1 Å³ per formula unit, energy above the lowest 0.0 kcal/mol
   Pu: 14 B at 2.64–2.76 Å, 4 Os at 2.97–3.13 Å, 5 Pu at 3.54–3.79 Å
   B: 3 B at 1.79–1.88 Å, 2 Os at 2.26 Å, 4 Pu at 2.73–2.76 Å
   B: 3 B at 1.75–1.86 Å, 2 Os at 2.33 Å, 4 Pu at 2.74 Å
   B: 3 B at 1.73–1.75 Å, 4 Os at 2.39 Å, 2 Pu at 2.64 Å
   B: 3 B at 1.75–1.88 Å, 2 Os at 2.33 Å, 4 Pu at 2.71–2.76 Å
   Os: 10 B at 2.26–2.40 Å, 3 Os at 2.72–3.54 Å, 4 Pu at 2.97–3.13 Å

---

# Relaxed crystal structure (±1.5 kcal/mol per atom)

PuOs2
Space group P6_3/mmc (No. 194), 12 atoms in the conventional cell
Cell: a = 5.300 Å, c = 8.714 Å
Pu ×4 at 0.3333 0.6667 0.4317; neighbours 12 Os at 3.09–3.15 Å, 4 Pu at 3.17–3.28 Å
Os ×2 at 0.0000 0.0000 0.5000; neighbours 6 Os at 2.68 Å, 6 Pu at 3.12 Å
Os ×6 at 0.8295 0.1705 0.2500; neighbours 6 Os at 2.59–2.71 Å, 6 Pu at 3.09–3.15 Å
Volume 53.0 Å³ per formula unit, formation energy -9 kcal/mol